Crystal structures (calculated, machine-learned potential, ±0.05 eV per atom)

Mg6Bi2PN
Space group Fm-3m (No. 225), 40 atoms in the conventional cell
Cell: a = 9.230 Å
Mg ×24 at 0.7697 0.0000 0.5000; neighbours 1 N at 2.13 Å, 1 P at 2.49 Å, 4 Mg at 3.01 Å, 4 Bi at 3.27 Å
Bi ×8 at 0.7500 0.7500 0.7500; neighbours 12 Mg at 3.27 Å
P ×4 at 0.5000 0.0000 0.5000; neighbours 6 Mg at 2.49 Å
N ×4 at 0.5000 0.5000 0.5000; neighbours 6 Mg at 2.13 Å
Volume 196.6 Å³ per formula unit, formation energy -5.91 eV per formula unit

---

CrNi2
Space group Fd-3m (No. 227), 24 atoms in the conventional cell, origin choice 2
Cell: a = 6.575 Å
Cr ×8 at 0.1250 0.6250 0.6250; neighbours 12 Ni at 2.73 Å, 4 Cr at 2.85 Å
Ni ×16 at 0.7500 0.7500 0.5000; neighbours 6 Ni at 2.32 Å, 6 Cr at 2.73 Å
Volume 35.5 Å³ per formula unit, formation energy 0.38 eV per formula unit
Same arrangement of atoms: TmCo2, Au2Bi, PuMn2, PrRe2

---

Ba2MgNd2Fe4O10
Space group P1 (No. 1), 19 atoms in the conventional cell
Cell: a = 3.534 Å, b = 7.649 Å, c = 10.817 Å, α = 79.34 °, β = 89.82 °, γ = 89.64 °
Ba ×1 at 0.9999 0.0736 0.0488; neighbours 8 O at 2.65–3.11 Å
Ba ×1 at 0.0100 0.0000 0.4215; neighbours 8 O at 2.63–3.40 Å
Nd ×1 at 0.9929 0.5671 0.9959; neighbours 6 O at 2.33–2.42 Å
Nd ×1 at 0.0034 0.4455 0.4875; neighbours 5 O at 2.25–2.36 Å
Mg ×1 at 0.9954 0.9829 0.7187; neighbours 4 O at 1.92–2.03 Å
Fe ×1 at 0.4973 0.3146 0.7908; neighbours 4 O at 1.98–2.04 Å
Fe ×1 at 0.4975 0.3009 0.2335; neighbours 4 O at 1.88–2.13 Å
Fe ×1 at 0.4975 0.6932 0.7063; neighbours 4 O at 1.94–2.02 Å
Fe ×1 at 0.5331 0.7469 0.2410; neighbours 4 O at 1.94–2.18 Å
O ×1 at 0.9965 0.6956 0.3412; neighbours 2 Fe at 1.96–2.18 Å, 1 Nd at 2.25 Å, 1 Ba at 2.63 Å
O ×1 at 0.4956 0.3658 0.9636; neighbours 1 Fe at 1.98 Å, 2 Nd at 2.41 Å, 2 Ba at 2.86 Å
O ×1 at 0.9975 0.7230 0.7890; neighbours 1 Mg at 1.99 Å, 2 Fe at 2.01 Å, 1 Nd at 2.33 Å
O ×1 at 0.9971 0.3584 0.1835; neighbours 2 Fe at 1.88 Å, 1 Nd at 2.34 Å, 2 Ba at 2.84–3.40 Å
O ×1 at 0.4969 0.9561 0.6323; neighbours 1 Fe at 2.02 Å, 2 Mg at 2.03 Å, 2 Ba at 2.83–2.88 Å
O ×1 at 0.9986 0.1945 0.7906; neighbours 1 Mg at 1.92 Å, 2 Fe at 1.99 Å, 1 Ba at 2.77 Å
O ×1 at 0.4855 0.7417 0.0629; neighbours 1 Fe at 1.94 Å, 2 Nd at 2.40–2.42 Å, 2 Ba at 3.04–3.11 Å
O ×1 at 0.5009 0.4888 0.6230; neighbours 2 Fe at 1.94–2.04 Å, 2 Nd at 2.36 Å
O ×1 at 0.4991 0.0223 0.2341; neighbours 2 Fe at 2.10–2.13 Å, 4 Ba at 2.64–2.70 Å
O ×1 at 0.5054 0.2874 0.4240; neighbours 1 Fe at 2.04 Å, 2 Nd at 2.31 Å, 2 Ba at 2.82 Å
Volume 287.4 Å³ per formula unit, formation energy -46.00 eV per formula unit